Crystal structures (calculated, from a machine-learned potential, ±0.05 eV per atom)

Ca2Sn
Space group Fm-3m (No. 225), 12 atoms in the conventional cell
Cell: a = 7.511 Å
Ca ×8 at 0.2500 0.7500 0.7500
Sn ×4 at 0.0000 0.5000 0.0000
Volume 105.9 Å³ per formula unit, formation energy −2.08 eV per formula unit
Same arrangement of atoms: Mg2Si, AuGa2, PtAl2, Na2Te

---

Sr3CaSn16
Space group Imm2 (No. 44), 40 atoms in the conventional cell
Cell: a = 4.634 Å, b = 13.899 Å, c = 17.117 Å
Sr ×2 at 0.0000 0.5000 0.6123
Sr ×4 at 0.5000 0.2496 0.8891
Ca ×2 at 0.5000 0.5000 0.1124
Sn ×2 at 0.0000 0.5000 0.4090
Sn ×2 at 0.5000 0.5000 0.9109
Sn ×4 at 0.5000 0.7472 0.0912
Sn ×4 at 0.5000 0.6037 0.3028
Sn ×4 at 0.0000 0.6042 0.8037
Sn ×4 at 0.0000 0.6413 0.1937
Sn ×4 at 0.5000 0.6491 0.6944
Sn ×4 at 0.0000 0.6203 0.0023
Sn ×4 at 0.0000 0.1228 0.0002
Volume 551.2 Å³ per formula unit, formation energy −6.88 eV per formula unit

---

Ca2TlSn
Space group Amm2 (No. 38), 8 atoms in the conventional cell
Cell: a = 4.503 Å, b = 4.607 Å, c = 11.489 Å
Ca ×2 at 0.0000 0.0000 0.3638
Ca ×2 at 0.5000 0.5000 0.1378
Tl ×2 at 0.5000 0.5000 0.4160
Sn ×2 at 0.0000 0.0000 0.0822
Volume 119.2 Å³ per formula unit, formation energy −2.49 eV per formula unit